## Crystal structures (calculated, from a machine-learned potential, ±0.05 eV/atom)

### NaCaVO4
Space group Cmcm (No. 63), 28 atoms in the conventional cell
Cell: a = 5.859 Å, b = 9.266 Å, c = 7.112 Å
Na ×4 at 0.0000 0.3211 0.7500
Ca ×4 at 0.0000 0.0000 0.5000
V ×4 at 0.0000 0.6470 0.7500
O ×8 at 0.0000 0.2472 0.0573
O ×8 at 0.7406 0.0360 0.7500
Volume 96.5 Å³ per formula unit, formation energy -2.790 eV/atom

### Na2CaV12O32
Space group P1 (No. 1), 47 atoms in the conventional cell
Cell: a = 7.195 Å, b = 7.687 Å, c = 12.651 Å, α = 86.05 °, β = 73.64 °, γ = 62.85 °
Na ×1 at 0.7921 0.4925 0.6546
Na ×1 at 0.2933 0.4942 0.6535
Ca ×1 at 0.7143 0.4934 0.3464
V ×1 at 0.1300 0.1378 0.8157
V ×1 at 0.6243 0.1457 0.8169
V ×1 at 0.3708 0.8645 0.1835
V ×1 at 0.8662 0.8678 0.1840
V ×1 at 0.8996 0.8732 0.5752
V ×1 at 0.3964 0.8863 0.5737
V ×1 at 0.6087 0.1159 0.4274
V ×1 at 0.1018 0.1117 0.4272
V ×1 at 0.5035 0.1808 0.0699
V ×1 at 0.0073 0.1790 0.0658
V ×1 at 0.9892 0.8276 0.9332
V ×1 at 0.4912 0.8295 0.9320
O ×1 at 0.8162 0.9089 0.7134
O ×1 at 0.3184 0.8983 0.7118
O ×1 at 0.6827 0.1081 0.2891
O ×1 at 0.1737 0.1038 0.2892
O ×1 at 0.3710 0.3585 0.1604
O ×1 at 0.8737 0.3512 0.1641
O ×1 at 0.1247 0.6544 0.8379
O ×1 at 0.6214 0.6549 0.8376
O ×1 at 0.3736 0.0555 0.4496
O ×1 at 0.8973 0.0143 0.4391
O ×1 at 0.1237 0.9495 0.5535
O ×1 at 0.6170 0.9608 0.5574
O ×1 at 0.1038 0.2975 0.7231
O ×1 at 0.5970 0.3051 0.7239
O ×1 at 0.4204 0.7078 0.2773
O ×1 at 0.8652 0.7119 0.2778
O ×1 at 0.0058 0.3014 0.9456
O ×1 at 0.5119 0.2992 0.9428
O ×1 at 0.4904 0.7081 0.0568
O ×1 at 0.9847 0.7072 0.0563
O ×1 at 0.0818 0.9237 0.1702
O ×1 at 0.5726 0.9438 0.1668
O ×1 at 0.4168 0.0735 0.8330
O ×1 at 0.9185 0.0760 0.8329
O ×1 at 0.0225 0.6373 0.5524
O ×1 at 0.5369 0.6527 0.5335
O ×1 at 0.5050 0.3470 0.4663
O ×1 at 0.9394 0.3424 0.4670
O ×1 at 0.6966 0.9134 0.9365
O ×1 at 0.1943 0.9162 0.9391
O ×1 at 0.8018 0.0916 0.0641
O ×1 at 0.2986 0.0939 0.0629
Volume 595.9 Å³ per formula unit, formation energy -2.404 eV/atom

### NaCaZrWO6
Space group F-43m (No. 216), 40 atoms in the conventional cell
Cell: a = 7.978 Å
Na ×4 at 0.5000 0.5000 0.0000
Ca ×4 at 0.5000 0.5000 0.5000
Zr ×4 at 0.7500 0.2500 0.7500
W ×4 at 0.2500 0.7500 0.2500
O ×24 at 0.5078 0.2500 0.2500
Volume 126.9 Å³ per formula unit, formation energy -2.834 eV/atom
Same arrangement of atoms: BaSrYCrO6, SrCaSmBiO6, KCaCeNbO6, SrNiLaTaO6

### Na4Ca2SnP4
Space group Cc (No. 9), 44 atoms in the conventional cell
Cell: a = 9.333 Å, b = 16.177 Å, c = 7.067 Å, β = 92.31 °
Na ×4 at 0.2970 0.7691 0.3790
Na ×4 at 0.7100 0.5729 0.1813
Na ×4 at 0.2873 0.5764 0.2337
Na ×4 at 0.0044 0.8558 0.2071
Ca ×4 at 0.7068 0.7639 0.3880
Ca ×4 at 0.4938 0.9736 0.3795
Sn ×4 at 0.0059 0.6672 0.4983
P ×4 at 0.7150 0.9108 0.1369
P ×4 at 0.2830 0.9084 0.0892
P ×4 at 0.4939 0.6887 0.1117
P ×4 at 0.0028 0.6620 0.1435
Volume 266.6 Å³ per formula unit, formation energy -0.726 eV/atom

### NaCa2Rh
Space group Fm-3m (No. 225), 16 atoms in the conventional cell
Cell: a = 7.313 Å
Na ×4 at 0.0000 0.5000 0.0000
Ca ×8 at 0.2500 0.7500 0.2500
Rh ×4 at 0.5000 0.5000 0.0000
Volume 97.8 Å³ per formula unit, formation energy -0.016 eV/atom
Same arrangement of atoms: Sc2PtAg, MgTm2Ir, Mg2PdZn, Dy2OsAg

### Na4SrCaSi2
Space group P-4m2 (No. 115), 8 atoms in the conventional cell
Cell: a = 5.244 Å, c = 7.445 Å
Na ×2 at 0.5000 0.0000 0.2672
Na ×1 at 0.5000 0.5000 0.0000
Na ×1 at 0.0000 0.0000 0.5000
Sr ×1 at 0.0000 0.0000 0.0000
Ca ×1 at 0.5000 0.5000 0.5000
Si ×2 at 0.5000 0.0000 0.7394
Volume 204.7 Å³ per formula unit, formation energy -0.083 eV/atom

### NaSr2Ca
Space group Amm2 (No. 38), 8 atoms in the conventional cell
Cell: a = 4.302 Å, b = 10.010 Å, c = 8.892 Å
Na ×2 at 0.5000 0.0000 0.1543
Sr ×4 at 0.0000 0.2767 0.3761
Ca ×2 at 0.5000 0.0000 0.5940
Volume 191.4 Å³ per formula unit, formation energy 0.031 eV/atom

### Na2SrCa
Space group I4/mmm (No. 139), 8 atoms in the conventional cell
Cell: a = 6.202 Å, c = 8.740 Å
Na ×4 at 0.0000 0.5000 0.2500
Sr ×2 at 0.5000 0.5000 0.0000
Ca ×2 at 0.5000 0.5000 0.5000
Volume 168.1 Å³ per formula unit, formation energy 0.045 eV/atom
Same arrangement of atoms: KHg2Bi, PrErTl2

* * *

## Na2CaP2O11 polymorphs (±2 kcal/mol)

a) Cc, 237.2 Å³ per formula unit, relative energy 0.0 kcal/mol
   Na: 5 to 6 O at 2.20–3.00 Å
   Ca: 7 O at 2.25–3.09 Å
   P: 4 O at 1.50–1.64 Å
   O: 0 to 2 P at 1.50–1.64 Å, 0 to 1 Ca at 2.25–3.09 Å, 0 to 2 Na at 2.20–3.00 Å, 0 to 1 O at 1.21 Å
b) Pc, 234.4 Å³ per formula unit, relative energy 12.8 kcal/mol
   Na: 5 to 7 O at 2.22–2.72 Å
   Ca: 6 O at 2.26–2.61 Å
   P: 4 O at 1.50–1.65 Å
   O: 0 to 2 P at 1.50–1.65 Å, 0 to 1 Ca at 2.26–2.61 Å, 0 to 2 Na at 2.22–2.72 Å, 0 to 1 O at 1.20 Å

* * *

## Na4CaRP3O12 (R3c), R = Al, Ga and In (±0.03 eV per atom)

{"compound": "Na4CaAlP3O12", "a (Å)": "9.050", "c (Å)": "20.819", "R–O distance (Å)": "1.98", "formation energy from the elements (eV per formula unit)": "-57.81"}
{"compound": "Na4CaGaP3O12", "a (Å)": "9.102", "c (Å)": "20.969", "R–O distance (Å)": "2.02", "formation energy from the elements (eV per formula unit)": "-54.95"}
{"compound": "Na4CaInP3O12", "a (Å)": "9.254", "c (Å)": "21.432", "R–O distance (Å)": "2.13", "formation energy from the elements (eV per formula unit)": "-55.07"}

* * *

## Solid-state reactions, energies at 0 K

3 CaO + 2 GaBr3 = 3 CaBr2 + Ga2O3
Formation energies (eV): CaO -6.58; GaBr3 -3.87; CaBr2 -6.96; Ga2O3 -11.39.
ΔE = 3×(-6.96) + 1×(-11.39) − 3×(-6.58) − 2×(-3.87) = -4.79 ± 0.2 eV

Ga2O3 + 2 YN = 2 GaN + Y2O3
Formation energies (eV): Ga2O3 -11.388; YN -3.855; GaN -1.367; Y2O3 -19.940.
ΔE = 2×(-1.367) + 1×(-19.940) − 1×(-11.388) − 2×(-3.855) ≈ -3.58 ± 0.3 eV

* * *

## Lowest-energy products of mixtures of solids, 0 K

CaO + In: no products of lower energy found
6 GaN + 7 Dy -> DyGa6 + 6 DyN   -1632 ± 150 kJ/mol

* * *

## Solid-state reactions, energies at 0 K

CaO + 2 WO3 -> CaW2O7
Formation energies (eV): CaO −6.58; WO3 −8.82; CaW2O7 −24.18.
ΔE = 1×(−24.18) − 1×(−6.58) − 2×(−8.82) = 0.04 ± 0.17 eV

3 WO3 + Na2O -> Na2W3O10
Formation energies (eV): WO3 −8.82; Na2O −4.29; Na2W3O10 −33.32.
ΔE = 1×(−33.32) − 3×(−8.82) − 1×(−4.29) = −2.57 ± 0.2 eV

2 CsCl + CaCl2 -> Cs2CaCl4
Formation energies (eV): CsCl −4.60; CaCl2 −8.30; Cs2CaCl4 −17.87.
ΔE = 1×(−17.87) − 2×(−4.60) − 1×(−8.30) = −0.37 ± 0.05 eV

4 CoO + 5 Li2O -> Li10Co4O9
Formation energies (eV): CoO −2.4091; Li2O −6.2285; Li10Co4O9 −41.1346.
ΔE = 1×(−41.1346) − 4×(−2.4091) − 5×(−6.2285) ≈ −0.36 ± 0.4 eV

FeCl3 + SCl4 -> FeSCl7
Formation energies (eV): FeCl3 −4.24; SCl4 −1.16; FeSCl7 −5.64.
ΔE = 1×(−5.64) − 1×(−4.24) − 1×(−1.16) = −0.24 ± 0.2 eV

KF + 4 HF -> KH4F5
Formation energies (eV): KF −5.888; HF −3.273; KH4F5 −20.270.
ΔE = 1×(−20.270) − 1×(−5.888) − 4×(−3.273) ≈ −1.29 ± 0.3 eV

Lu2Se3 + Sm2Se3 -> 2 SmLuSe3
Formation energies (eV): Lu2Se3 −10.60; Sm2Se3 −10.88; SmLuSe3 −10.75.
ΔE = 2×(−10.75) − 1×(−10.60) − 1×(−10.88) = −0.02 ± 0.3 eV

3 MoO3 + Al2O3 -> Al2Mo3O12
Formation energies (eV): MoO3 −7.804; Al2O3 −17.463; Al2Mo3O12 −40.621.
ΔE = 1×(−40.621) − 3×(−7.804) − 1×(−17.463) ≈ 0.25 ± 0.3 eV

* * *

3 CaO + 2 LaCl3 → 3 CaCl2 + La2O3   -1.43 ± 0.2 eV
AlN + GaCl3 → AlCl3 + GaN   -0.06 ± 0.2 eV
Na3N + YI3 → 3 NaI + YN   -7.14 ± 0.3 eV
ScN + LuI3 → ScI3 + LuN   0.85 ± 0.2 eV

* * *

2 CaO + 3 B2O3 = Ca2B6O11   -3.41 ± 0.3 eV
3 Nb2O5 + 2 K2O = K4Nb6O17   -8.02 ± 0.4 eV
LiI + CsI = CsLiI2   0.02 ± 0.03 eV
B2O3 + 3 MgO = Mg3B2O6   -1.11 ± 0.18 eV
3 WO3 + 5 SrO = Sr5W3O14   -5.92 ± 0.4 eV
CdTe + Tl2Te3 = CdTl2Te4   0.33 ± 0.2 eV